Reactions of solids, 0 K (calculated, from a machine-learned potential)

4 Li2O + MnO2 = Li8MnO6   -98 ± 20 kJ/mol
WO3 + Bi2O3 = Bi2WO6   -88 ± 14 kJ/mol

Relaxed crystal structures (±0.03 eV/atom)

### CaC2O5
Space group C2/m (No. 12), 32 atoms in the conventional cell
Cell: a = 10.003 Å, b = 7.285 Å, c = 6.154 Å, β = 105.87 °
Ca ×4 at 0.1859 0.0000 0.4970; neighbours 8 O at 2.34–2.68 Å
C ×4 at 0.5000 0.1069 0.5000; neighbours 2 O at 1.25 Å, 1 C at 1.56 Å
C ×4 at 0.0664 0.0000 0.9584; neighbours 2 O at 1.25 Å, 1 C at 1.55 Å
O ×8 at 0.6103 0.1833 0.4891; neighbours 1 C at 1.25 Å, 2 Ca at 2.42 Å
O ×4 at 0.0474 0.0000 0.7488; neighbours 1 C at 1.25 Å, 2 Ca at 2.34–2.41 Å
O ×4 at 0.1799 0.0000 0.1069; neighbours 1 C at 1.25 Å, 1 Ca at 2.38 Å
O ×4 at 0.3506 0.0000 0.9204; neighbours 1 Ca at 2.68 Å
Volume 107.8 Å³ per formula unit, formation energy -1.483 eV/atom

### AlNbO4
Space group C2/m (No. 12), 24 atoms in the conventional cell
Cell: a = 12.103 Å, b = 3.755 Å, c = 6.449 Å, β = 107.81 °
Nb ×4 at 0.8955 0.0000 0.2646; neighbours 6 O at 1.78–2.29 Å
Al ×4 at 0.7025 0.5000 0.3240; neighbours 6 O at 1.84–1.96 Å
O ×4 at 0.6421 0.0000 0.7019; neighbours 1 Al at 1.94 Å, 2 Nb at 1.96 Å
O ×4 at 0.7632 0.5000 0.6428; neighbours 3 Al at 1.92–1.96 Å, 1 Nb at 2.18 Å
O ×4 at 0.6409 0.5000 0.0252; neighbours 1 Nb at 1.78 Å, 1 Al at 1.84 Å
O ×4 at 0.5575 0.5000 0.3628; neighbours 1 Al at 1.85 Å, 2 Nb at 1.87–2.29 Å
Volume 69.8 Å³ per formula unit, formation energy -3.123 eV/atom

Reactions of Li2O with oxides of group 4 (±0.2 eV)

- Ti: reaction 2 TiO2 + 3 Li2O → Li6Ti2O7, energy per formula unit of product -2.60 eV
- Zr: reaction 2 ZrO2 + 3 Li2O → Li6Zr2O7, energy per formula unit of product -1.27 eV
- Hf: reaction 2 HfO2 + 3 Li2O → Li6Hf2O7, energy per formula unit of product -1.49 eV

Reactions of PbO2 with oxides of the alkaline earth metals (±8 kJ/mol)

- Ca: reaction CaO + PbO2 -> CaPbO3, reaction energy per formula unit formed -46 kJ/mol
- Sr: reaction SrO + PbO2 -> SrPbO3, reaction energy per formula unit formed -86 kJ/mol
- Ba: reaction BaO + PbO2 -> BaPbO3, reaction energy per formula unit formed -122 kJ/mol

Relaxed crystal structures (±0.03 eV per atom)

SrMg14NbO16
Space group Pmmm (No. 47), 32 atoms in the conventional cell
Cell: a = 4.347 Å, b = 8.544 Å, c = 8.694 Å
Sr ×1 at 0.0000 0.5000 0.5000; neighbours 6 O at 2.17–2.33 Å
Mg ×1 at 0.0000 0.0000 0.5000; neighbours 6 O at 1.94–2.20 Å
Mg ×1 at 0.0000 0.0000 0.0000; neighbours 6 O at 2.02–2.17 Å
Mg ×2 at 0.5000 0.5000 0.7547; neighbours 6 O at 2.13–2.21 Å
Mg ×2 at 0.5000 0.0000 0.7509; neighbours 6 O at 2.13–2.18 Å
Mg ×2 at 0.5000 0.7599 0.5000; neighbours 6 O at 2.05–2.22 Å
Mg ×2 at 0.5000 0.7554 0.0000; neighbours 6 O at 2.09–2.18 Å
Mg ×4 at 0.0000 0.7575 0.7531; neighbours 6 O at 2.07–2.20 Å
Nb ×1 at 0.0000 0.5000 0.0000; neighbours 6 O at 2.11–2.25 Å
O ×2 at 0.0000 0.7727 0.5000; neighbours 5 Mg at 1.94–2.20 Å, 1 Sr at 2.33 Å
O ×2 at 0.0000 0.7638 0.0000; neighbours 5 Mg at 2.02–2.17 Å, 1 Nb at 2.25 Å
O ×4 at 0.5000 0.7502 0.7510; neighbours 6 Mg at 2.13–2.18 Å
O ×1 at 0.5000 0.5000 0.5000; neighbours 2 Sr at 2.17 Å, 4 Mg at 2.21 Å
O ×1 at 0.5000 0.5000 0.0000; neighbours 4 Mg at 2.13–2.18 Å, 2 Nb at 2.17 Å
O ×1 at 0.5000 0.0000 0.5000; neighbours 6 Mg at 2.05–2.18 Å
O ×1 at 0.5000 0.0000 0.0000; neighbours 6 Mg at 2.09–2.17 Å
O ×2 at 0.0000 0.5000 0.7574; neighbours 1 Nb at 2.11 Å, 4 Mg at 2.17–2.20 Å, 1 Sr at 2.24 Å
O ×2 at 0.0000 0.0000 0.7535; neighbours 6 Mg at 2.07–2.20 Å
Volume 322.9 Å³ per formula unit, formation energy -91.30 eV per formula unit

---

La3Mn2Sb3O14
Space group R-3m (No. 166), 66 atoms in the conventional cell
Cell: a = 7.523 Å, c = 17.727 Å
La ×9 at 0.5000 0.0000 0.0000; neighbours 8 O at 2.37–2.67 Å
Mn ×3 at 0.3333 0.6667 0.6667; neighbours 6 O at 2.18 Å
Mn ×3 at 0.6667 0.3333 0.8333; neighbours 8 O at 2.01–2.65 Å
Sb ×9 at 0.1667 0.3333 0.8333; neighbours 6 O at 1.93–2.01 Å
O ×6 at 0.6667 0.3333 0.9465; neighbours 1 Mn at 2.01 Å, 3 La at 2.37 Å
O ×18 at 0.0706 0.5353 0.8519; neighbours 2 Sb at 2.01 Å, 1 Mn at 2.65 Å, 1 La at 2.67 Å
O ×18 at 0.2942 0.1471 0.0586; neighbours 1 Sb at 1.93 Å, 1 Mn at 2.18 Å, 2 La at 2.53 Å
Volume 289.6 Å³ per formula unit, formation energy -57.15 eV per formula unit

Reactions of Dy2O3 with oxides of group 14 (±18 kJ/mol)

- Si: reaction 2 SiO2 + Dy2O3 = Dy2Si2O7, energy per formula unit of product −108 kJ/mol
- Ge: reaction 2 GeO2 + Dy2O3 = Dy2Ge2O7, energy per formula unit of product −116 kJ/mol
- Sn: reaction 2 SnO2 + Dy2O3 = Dy2Sn2O7, energy per formula unit of product −96 kJ/mol
- Pb: reaction 2 PbO2 + Dy2O3 = Pb2Dy2O7, energy per formula unit of product −78 kJ/mol

Relaxed crystal structures (±3 kJ/mol per atom)

### MgCr4O8
Space group C2/m (No. 12), 26 atoms in the conventional cell
Cell: a = 9.793 Å, b = 5.865 Å, c = 5.682 Å, β = 123.78 °
Mg ×2; neighbours 6 O at 2.02–2.05 Å
Cr ×4; neighbours 4 O at 1.75–1.86 Å
Cr ×4; neighbours 6 O at 1.97–2.00 Å
O ×8; neighbours 2 Cr at 1.75–1.97 Å, 1 Mg at 2.05 Å
O ×4; neighbours 3 Cr at 1.86–1.98 Å, 1 Mg at 2.02 Å
O ×4; neighbours 3 Cr at 1.80–2.00 Å
Volume 135.6 Å³ per formula unit, formation energy -2738 kJ/mol

### Fe3Ge2O8
Space group P2_1/c (No. 14), 52 atoms in the conventional cell
Cell: a = 8.461 Å, b = 8.286 Å, c = 9.160 Å, β = 117.64 °
Fe ×4; neighbours 6 O at 2.03–2.22 Å
Fe ×4; neighbours 6 O at 1.96–2.16 Å
Fe ×4; neighbours 6 O at 1.96–2.05 Å
Ge ×4; neighbours 4 O at 1.72–1.80 Å
Ge ×4; neighbours 4 O at 1.73–1.81 Å
O ×4; neighbours 1 Ge at 1.75 Å, 2 Fe at 1.99–2.05 Å
O ×4; neighbours 1 Ge at 1.72 Å, 2 Fe at 2.00–2.03 Å
O ×4; neighbours 2 Ge at 1.80–1.81 Å, 1 Fe at 2.12 Å
O ×4; neighbours 1 Ge at 1.73 Å, 2 Fe at 1.99–2.14 Å
O ×4; neighbours 4 Fe at 1.96–2.11 Å
O ×4; neighbours 1 Ge at 1.74 Å, 2 Fe at 1.96–2.06 Å
O ×4; neighbours 1 Ge at 1.74 Å, 2 Fe at 1.96–2.08 Å
O ×4; neighbours 1 Ge at 1.77 Å, 3 Fe at 2.05–2.22 Å
Volume 142.2 Å³ per formula unit, formation energy -2274 kJ/mol

Reactions of TeO2 with oxides of the alkali metals (±0.5 eV)

| element | reaction | energy per formula unit of product (eV) |
| --- | --- | --- |
| Na | Na2O + 4 TeO2 = Na2Te4O9 | -2.79 |
| K | K2O + 4 TeO2 = K2Te4O9 | -3.81 |
| Cs | Cs2O + 4 TeO2 = Cs2Te4O9 | -3.93 |